# Relaxed crystal structures (calculated, ±0.05 eV per atom)

RbAlHBP2O9
Space group P2_1/c (No. 14), 60 atoms in the conventional cell
Cell: a = 9.239 Å, b = 8.310 Å, c = 9.362 Å, β = 103.46 °
Rb ×4; neighbours 11 O at 2.88–3.65 Å
Al ×4; neighbours 6 O at 1.84–2.00 Å
B ×4; neighbours 4 O at 1.45–1.48 Å
P ×4; neighbours 4 O at 1.51–1.58 Å
P ×4; neighbours 4 O at 1.50–1.55 Å
H ×4; neighbours 1 O at 0.96 Å
O ×4; neighbours 1 B at 1.45 Å, 1 P at 1.58 Å, 2 Rb at 3.07–3.09 Å
O ×4; neighbours 1 B at 1.45 Å, 1 P at 1.55 Å, 1 Rb at 2.89 Å
O ×4; neighbours 1 P at 1.50 Å, 1 Al at 1.89 Å, 1 Rb at 3.07 Å
O ×4; neighbours 1 P at 1.51 Å, 1 Al at 1.86 Å, 1 Rb at 2.88 Å
O ×4; neighbours 1 B at 1.46 Å, 1 P at 1.55 Å, 1 Rb at 3.65 Å
O ×4; neighbours 1 P at 1.52 Å, 1 Al at 1.84 Å, 2 Rb at 3.04–3.10 Å
O ×4; neighbours 1 P at 1.51 Å, 1 Al at 1.89 Å, 1 Rb at 3.18 Å
O ×4; neighbours 1 P at 1.52 Å, 1 Al at 1.88 Å, 1 Rb at 3.20 Å
O ×4; neighbours 1 H at 0.96 Å, 1 B at 1.48 Å, 1 Al at 2.00 Å, 1 Rb at 3.15 Å
Volume 174.8 Å³ per formula unit, formation energy −40.20 eV per formula unit

Y3Al6H3B3Si6O31
Space group R3m (No. 160), 156 atoms in the conventional cell
Cell: a = 16.414 Å, c = 7.217 Å
Y ×9; neighbours 8 O at 2.13–3.17 Å
Al ×18; neighbours 6 O at 1.85–2.08 Å
Si ×18; neighbours 4 O at 1.62–1.65 Å
B ×9; neighbours 3 O at 1.35–1.40 Å
H ×9; neighbours 1 O at 0.97 Å
O ×18; neighbours 1 Si at 1.62 Å, 1 Al at 1.85 Å, 1 Y at 2.27 Å
O ×9; neighbours 1 H at 0.97 Å, 2 Al at 2.08 Å, 1 Y at 2.27 Å
O ×9; neighbours 1 B at 1.35 Å, 2 Y at 2.19 Å
O ×9; neighbours 2 Si at 1.63 Å
O ×18; neighbours 1 Si at 1.65 Å, 2 Al at 1.88–1.94 Å
O ×3; neighbours 3 Y at 2.13 Å
O ×9; neighbours 2 Si at 1.64 Å
O ×18; neighbours 1 B at 1.40 Å, 2 Al at 1.85–1.94 Å, 1 Y at 3.17 Å
Volume 561.3 Å³ per formula unit, formation energy −159.30 eV per formula unit

HoAlB4
Space group Pbam (No. 55), 24 atoms in the conventional cell
Cell: a = 5.926 Å, b = 11.479 Å, c = 3.511 Å
Ho ×4; neighbours 14 B at 2.61–2.74 Å, 4 Al at 2.98–3.10 Å, 5 Ho at 3.51–3.78 Å
Al ×4; neighbours 10 B at 2.27–2.36 Å, 1 Al at 2.64 Å, 4 Ho at 2.98–3.10 Å
B ×4; neighbours 3 B at 1.73–1.75 Å, 4 Al at 2.36 Å, 2 Ho at 2.61 Å
B ×4; neighbours 3 B at 1.73–1.85 Å, 2 Al at 2.32 Å, 4 Ho at 2.72 Å
B ×4; neighbours 3 B at 1.75–1.88 Å, 2 Al at 2.33 Å, 4 Ho at 2.68–2.74 Å
B ×4; neighbours 3 B at 1.75–1.88 Å, 2 Al at 2.27 Å, 4 Ho at 2.70–2.73 Å
Volume 59.7 Å³ per formula unit, formation energy −3.38 eV per formula unit

---

# Relaxed crystal structures (±1.2 kcal/mol per atom)

### HoAlB14
Space group Imma (No. 74), 64 atoms in the conventional cell
Cell: a = 5.882 Å, b = 10.438 Å, c = 8.213 Å
Ho ×4 at 0.5000 0.2500 0.6502; neighbours 20 B at 2.53–3.21 Å, 2 Ho at 3.37 Å, 2 Al at 3.60 Å
Al ×4 at 0.7500 0.2500 0.2500; neighbours 12 B at 2.10–2.43 Å, 2 Al at 2.94 Å, 2 Ho at 3.60 Å
B ×8 at 0.5000 0.8561 0.6262; neighbours 3 B at 1.75–1.80 Å, 2 Al at 2.10 Å, 1 Ho at 2.53 Å
B ×16 at 0.2488 0.5796 0.5478; neighbours 6 B at 1.75–1.85 Å, 1 Al at 2.43 Å, 1 Ho at 2.83 Å
B ×8 at 0.0000 0.8327 0.4650; neighbours 6 B at 1.73–1.85 Å, 3 Ho at 2.73–3.21 Å
B ×16 at 0.6634 0.4390 0.8380; neighbours 6 B at 1.77–1.92 Å, 2 Ho at 2.68–2.80 Å
B ×8 at 0.5000 0.4102 0.1663; neighbours 6 B at 1.76–1.85 Å, 2 Al at 2.33 Å
Volume 126.1 Å³ per formula unit, formation energy −66 kcal/mol

### HoAl3B4O12
Space group C2/c (No. 15), 80 atoms in the conventional cell
Cell: a = 7.167 Å, b = 9.273 Å, c = 10.992 Å, β = 102.98 °
Ho ×4 at 0.5000 0.4654 0.2500; neighbours 12 O at 2.30–3.09 Å
Al ×8 at 0.4444 0.2516 0.9715; neighbours 6 O at 1.85–1.92 Å
Al ×4 at 0.5000 0.9124 0.2500; neighbours 6 O at 1.85–1.93 Å
B ×8 at 0.3064 0.1887 0.2780; neighbours 3 O at 1.36 Å
B ×8 at 0.7500 0.9718 0.4966; neighbours 3 O at 1.37 Å
O ×8 at 0.5912 0.5948 0.4323; neighbours 1 B at 1.37 Å, 1 Al at 1.88 Å, 1 Ho at 2.30 Å
O ×8 at 0.6592 0.7655 0.2044; neighbours 1 B at 1.38 Å, 2 Al at 1.91 Å, 2 Ho at 3.02–3.09 Å
O ×8 at 0.4399 0.2653 0.3609; neighbours 1 B at 1.36 Å, 1 Al at 1.85 Å, 1 Ho at 2.31 Å
O ×8 at 0.7479 0.8798 0.0006; neighbours 1 B at 1.38 Å, 2 Al at 1.91 Å, 1 Ho at 3.03 Å
O ×8 at 0.3096 0.0431 0.2610; neighbours 1 B at 1.36 Å, 1 Al at 1.85 Å, 1 Ho at 2.31 Å
O ×8 at 0.5992 0.8953 0.4273; neighbours 1 B at 1.37 Å, 2 Al at 1.89–1.93 Å
Volume 178.0 Å³ per formula unit, formation energy −1487 kcal/mol